# Solid-state reactions, energies at 0 K (calculated, machine-learned potential)

3 K2S + 2 YCl3 → 6 KCl + Y2S3   -672 ± 40 kJ/mol
NaCl + RbBr → NaBr + RbCl   10 ± 3 kJ/mol
Rb2O + MgCl2 → 2 RbCl + MgO   -508 ± 10 kJ/mol
4 GaF3 + 3 ZrS2 → 2 Ga2S3 + 3 ZrF4   -540 ± 60 kJ/mol
Sc2Te3 + Lu2S3 → Sc2S3 + Lu2Te3   -11 ± 30 kJ/mol
Na2O + CdF2 → 2 NaF + CdO   -290 ± 10 kJ/mol

---

2 MgO + ZrF4 ⟶ 2 MgF2 + ZrO2   -2.37 ± 0.15 eV
2 Al2Se3 + 3 HfCl4 ⟶ 4 AlCl3 + 3 HfSe2   -1.55 ± 0.8 eV
K2S + SrTe ⟶ K2Te + SrS   -0.72 ± 0.15 eV
3 BeCl2 + La2O3 ⟶ 3 BeO + 2 LaCl3   -7.14 ± 0.2 eV
BeI2 + MgCl2 ⟶ BeCl2 + MgI2   -0.15 ± 0.04 eV
3 K2Se + Nd2S3 ⟶ 3 K2S + Nd2Se3   1.32 ± 0.4 eV

---

3 Cs2Te + 2 AlCl3 ⟶ 6 CsCl + Al2Te3   -108 ± 12 kcal/mol
3 ZnSe + 2 NdCl3 ⟶ 3 ZnCl2 + Nd2Se3   68 ± 10 kcal/mol
3 NaBr + GdCl3 ⟶ 3 NaCl + GdBr3   8 ± 1.7 kcal/mol

---

2 AlF3 + Ga2Te3 ⟶ Al2Te3 + 2 GaF3
Formation energies (kJ/mol): AlF3 -1515; Ga2Te3 -197; Al2Te3 -273; GaF3 -1135.
ΔE = 1×(-273) + 2×(-1135) − 2×(-1515) − 1×(-197) = 684 ± 40 kJ/mol

3 CdSe + Sc2O3 ⟶ 3 CdO + Sc2Se3
Formation energies (kJ/mol): CdSe -145.3; Sc2O3 -1922.5; CdO -256.8; Sc2Se3 -950.3.
ΔE = 3×(-256.8) + 1×(-950.3) − 3×(-145.3) − 1×(-1922.5) ≈ 638 ± 30 kJ/mol

2 LaN + Gd2Se3 ⟶ La2Se3 + 2 GdN
Formation energies (kJ/mol): LaN -272; Gd2Se3 -1044; La2Se3 -1111; GdN -337.
ΔE = 1×(-1111) + 2×(-337) − 2×(-272) − 1×(-1044) = -197 ± 30 kJ/mol

K3N + GaCl3 ⟶ 3 KCl + GaN
Formation energies (kJ/mol): K3N 185.98; GaCl3 -522.07; KCl -436.90; GaN -131.86.
ΔE = 3×(-436.90) + 1×(-131.86) − 1×(185.98) − 1×(-522.07) ≈ -1106 ± 30 kJ/mol

MgO + CdTe ⟶ MgTe + CdO
Formation energies (kJ/mol): MgO -604; CdTe -103; MgTe -208; CdO -257.
ΔE = 1×(-208) + 1×(-257) − 1×(-604) − 1×(-103) = 242 ± 12 kJ/mol

3 BaF2 + Lu2S3 ⟶ 3 BaS + 2 LuF3
Formation energies (kJ/mol): BaF2 -1213.9; Lu2S3 -1127.9; BaS -473.4; LuF3 -1683.2.
ΔE = 3×(-473.4) + 2×(-1683.2) − 3×(-1213.9) − 1×(-1127.9) ≈ -17 ± 30 kJ/mol

2 Al2Te3 + 3 ZrI4 ⟶ 4 AlI3 + 3 ZrTe2
Formation energies (kJ/mol): Al2Te3 -272.8; ZrI4 -498.3; AlI3 -302.9; ZrTe2 -297.1.
ΔE = 4×(-302.9) + 3×(-297.1) − 2×(-272.8) − 3×(-498.3) ≈ -62 ± 70 kJ/mol

Rb2Se + ZnBr2 ⟶ 2 RbBr + ZnSe
Formation energies (kJ/mol): Rb2Se -361.6; ZnBr2 -320.4; RbBr -388.6; ZnSe -178.1.
ΔE = 2×(-388.6) + 1×(-178.1) − 1×(-361.6) − 1×(-320.4) ≈ -273 ± 17 kJ/mol

3 CdTe + Sc2S3 ⟶ 3 CdS + Sc2Te3
Formation energies (kJ/mol): CdTe -103; Sc2S3 -1068; CdS -155; Sc2Te3 -690.
ΔE = 3×(-155) + 1×(-690) − 3×(-103) − 1×(-1068) = 222 ± 30 kJ/mol

2 ScCl3 + La2Te3 ⟶ Sc2Te3 + 2 LaCl3
Formation energies (kJ/mol): ScCl3 -950.9903; La2Te3 -882.2136; Sc2Te3 -690.4780; LaCl3 -1075.6069.
ΔE = 1×(-690.4780) + 2×(-1075.6069) − 2×(-950.9903) − 1×(-882.2136) ≈ -57 ± 40 kJ/mol

---

Al2Te3 + 2 LaN ⟶ 2 AlN + La2Te3   -694 ± 30 kJ/mol
6 AgF + Nd2S3 ⟶ 3 Ag2S + 2 NdF3   -1095 ± 40 kJ/mol
K2Te + MgI2 ⟶ 2 KI + MgTe   -154 ± 17 kJ/mol
MgCl2 + BaF2 ⟶ MgF2 + BaCl2   -135 ± 4 kJ/mol
3 K2O + 2 LuF3 ⟶ 6 KF + Lu2O3   -909 ± 30 kJ/mol
2 Sc2Se3 + 3 ZrF4 ⟶ 4 ScF3 + 3 ZrSe2   -274 ± 70 kJ/mol

---

Cs2S + SrI2 ⟶ 2 CsI + SrS
Formation energies (kcal/mol): Cs2S -86; SrI2 -136; CsI -83; SrS -115.
ΔE = 2×(-83) + 1×(-115) − 1×(-86) − 1×(-136) = -59 ± 3 kcal/mol

K2O + 2 AgI ⟶ 2 KI + Ag2O
Formation energies (kcal/mol): K2O -84; AgI -15; KI -79; Ag2O -8.
ΔE = 2×(-79) + 1×(-8) − 1×(-84) − 2×(-15) = -52 ± 3 kcal/mol

NaI + KBr ⟶ NaBr + KI
Formation energies (kcal/mol): NaI -69.3; KBr -92.5; NaBr -84.9; KI -78.6.
ΔE = 1×(-84.9) + 1×(-78.6) − 1×(-69.3) − 1×(-92.5) ≈ -2 ± 0.7 kcal/mol

2 MgO + HfBr4 ⟶ 2 MgBr2 + HfO2
Formation energies (kcal/mol): MgO -144; HfBr4 -169; MgBr2 -122; HfO2 -268.
ΔE = 2×(-122) + 1×(-268) − 2×(-144) − 1×(-169) = -55 ± 3 kcal/mol

3 Na2S + Al2Se3 ⟶ 3 Na2Se + Al2S3
Formation energies (kcal/mol): Na2S -89; Al2Se3 -122; Na2Se -88; Al2S3 -153.
ΔE = 3×(-88) + 1×(-153) − 3×(-89) − 1×(-122) = -28 ± 10 kcal/mol

MgI2 + BaTe ⟶ MgTe + BaI2
Formation energies (kcal/mol): MgI2 -88; BaTe -97; MgTe -50; BaI2 -146.
ΔE = 1×(-50) + 1×(-146) − 1×(-88) − 1×(-97) = -11 ± 3 kcal/mol